## Crystal structures (calculated, from a machine-learned potential, ±0.03 eV/atom)

Na14In4Sn4Si9S3O48
Space group P1 (No. 1), 246 atoms in the conventional cell
Cell: a = 8.990 Å, b = 15.583 Å, c = 21.871 Å, α = 89.73 °, β = 89.64 °, γ = 89.99 °
Na: neighbours 6 to 9 O at 2.27–3.04 Å
In: neighbours 6 O at 2.00–2.79 Å
Si: neighbours 4 O at 1.59–1.67 Å
Sn: neighbours 6 O at 1.93–2.33 Å
S: neighbours 4 O at 1.45–1.50 Å
O: neighbours 0 to 1 Si at 1.59–1.67 Å, 0 to 1 In at 2.00–2.79 Å, 0 to 4 Na at 2.27–3.04 Å, 0 to 1 S at 1.45–1.50 Å, 0 to 1 Sn at 1.93–2.33 Å
Volume 1021.3 Å³ per formula unit, formation energy -2.360 eV/atom

---

LiMnCrO4
Space group Imma (No. 74), 28 atoms in the conventional cell
Cell: a = 5.712 Å, b = 5.820 Å, c = 8.164 Å
Li ×4 at 0.5000 0.2500 0.6183
Mn ×4 at 0.2500 0.2500 0.2500
Cr ×4 at 0.0000 0.0000 0.5000
O ×8 at 0.0000 0.9699 0.7422
O ×8 at 0.7701 0.7500 0.5184
Volume 67.9 Å³ per formula unit, formation energy -2.231 eV/atom